## Bond lengths by coordination number (computed)

{"bond": "Nb–S", "neighbours": "4", "average length, median (Å)": "2.29", "average length, middle 80% (Å)": "2.26–2.38", "crystals": "27", "example": "Rb4MgCu2Nb2S8"}
{"bond": "Nb–S", "neighbours": "6", "average length, median (Å)": "2.47", "average length, middle 80% (Å)": "2.46–2.51", "crystals": "103", "example": "Nd6Nb5S16"}
{"bond": "Nb–S", "neighbours": "7", "average length, median (Å)": "2.55", "average length, middle 80% (Å)": "2.51–2.58", "crystals": "4", "example": "MnNb2S4"}
{"bond": "Nb–S", "neighbours": "8", "average length, median (Å)": "2.57", "average length, middle 80% (Å)": "2.54–2.63", "crystals": "11", "example": "Nb5V3S20"}

## Crystal structures (±0.7 kcal/mol per atom)

### NbS2
Space group C2 (No. 5), 6 atoms in the conventional cell
Cell: a = 3.315 Å, b = 5.741 Å, c = 16.969 Å, β = 94.02 °
Nb ×2 at 0.0000 0.9298 0.5000
S ×4 at 0.4670 0.7632 0.4079
Volume 161.1 Å³ per formula unit, formation energy -75 kcal/mol

### NbS2
Space group Cm (No. 8), 18 atoms in the conventional cell
Cell: a = 5.777 Å, b = 3.334 Å, c = 17.754 Å, β = 90.13 °
Nb ×2 at 0.3494 0.0000 0.6692
Nb ×2 at 0.1866 0.5000 0.3325
Nb ×2 at 0.3533 0.0000 0.9982
S ×2 at 0.1822 0.5000 0.5822
S ×2 at 0.5193 0.5000 0.2458
S ×2 at 0.1860 0.5000 0.9109
S ×2 at 0.5168 0.5000 0.7558
S ×2 at 0.3539 0.0000 0.4195
S ×2 at 0.1873 0.5000 0.0856
Volume 57.0 Å³ per formula unit, formation energy -78 kcal/mol

### Nb7S8
Space group Cm (No. 8), 30 atoms in the conventional cell
Cell: a = 11.794 Å, b = 6.697 Å, c = 6.299 Å, β = 90.18 °
Nb ×2 at 0.1404 0.0000 0.4929
Nb ×4 at 0.4412 0.7368 0.5055
Nb ×2 at 0.1949 0.0000 0.9940
Nb ×4 at 0.3983 0.7777 0.0082
Nb ×2 at 0.1435 0.5000 0.4905
S ×2 at 0.0018 0.0000 0.7933
S ×2 at 0.3321 0.0000 0.2912
S ×4 at 0.2522 0.2564 0.7244
S ×2 at 0.0039 0.5000 0.7655
S ×4 at 0.0856 0.7431 0.2184
S ×2 at 0.3289 0.5000 0.2600
Volume 248.7 Å³ per formula unit, formation energy -413 kcal/mol

## NbS3 polymorphs (±0.6 kcal/mol)

a) P2_1/m, 73.6 Å³ per formula unit, energy above the lowest 0.2 kcal/mol; a = 9.480 Å, b = 3.333 Å, c = 14.662 Å, β = 107.6 °
   Nb: 8 S at 2.46–2.81 Å
   S: 0 to 1 S at 2.06–2.08 Å, 2 to 4 Nb at 2.46–2.81 Å
b) P-1, 75.2 Å³ per formula unit, energy above the lowest 0.0 kcal/mol; a = 4.960 Å, b = 6.711 Å, c = 9.102 Å, α = 90.1 °, β = 97.0 °, γ = 90.0 °
   Nb: 8 S at 2.45–2.65 Å
   S: 0 to 1 S at 2.01 Å, 2 to 4 Nb at 2.45–2.65 Å

## TNb4S8 (P6_3/mmc), T = Ti, V, Cr, Mn, Fe, Co and Ni (±0.03 eV per atom)

compound,a (Å),c (Å),volume per formula unit (Å³),T–S distance (Å),formation energy from the elements (eV per formula unit)
TiNb4S8,6.616,12.175,230.7,2.43,-18.24
VNb4S8,6.613,12.099,229.1,2.41,-17.18
CrNb4S8,6.612,11.957,226.4,2.39,-16.58
MnNb4S8,6.650,12.469,238.8,2.50,-16.57
FeNb4S8,6.640,12.088,230.8,2.44,-15.40
CoNb4S8,6.619,11.683,221.6,2.36,-15.40
NiNb4S8,6.629,11.817,224.9,2.39,-15.31